# Relaxed crystal structures (computed, ±5 kJ/mol per atom)

### Li2Mn3B3O9
Space group P-1 (No. 2), 34 atoms in the conventional cell
Cell: a = 5.701 Å, b = 8.059 Å, c = 9.014 Å, α = 111.37 °, β = 104.66 °, γ = 101.06 °
Li ×2 at 0.0070 0.3244 0.1059; neighbours 4 O at 1.87–2.02 Å
Li ×2 at 0.3242 0.0129 0.5598; neighbours 4 O at 1.86–2.04 Å
Mn ×2 at 0.4122 0.6579 0.4785; neighbours 5 O at 2.04–2.21 Å
Mn ×2 at 0.9149 0.6680 0.2311; neighbours 5 O at 2.01–2.28 Å
Mn ×2 at 0.7091 0.9645 0.1217; neighbours 5 O at 1.93–2.07 Å
B ×2 at 0.2470 0.9933 0.2057; neighbours 3 O at 1.35–1.41 Å
B ×2 at 0.6209 0.3534 0.8722; neighbours 3 O at 1.34–1.42 Å
B ×2 at 0.0405 0.2921 0.4249; neighbours 3 O at 1.37–1.39 Å
O ×2 at 0.6472 0.9423 0.6240; neighbours 1 B at 1.35 Å, 2 Li at 1.86–2.04 Å, 1 Mn at 2.12 Å
O ×2 at 0.2559 0.5834 0.2189; neighbours 1 B at 1.37 Å, 1 Li at 2.00 Å, 2 Mn at 2.08–2.20 Å
O ×2 at 0.0048 0.1299 0.8868; neighbours 1 B at 1.41 Å, 2 Mn at 1.93–2.28 Å, 1 Li at 2.02 Å
O ×2 at 0.0971 0.7781 0.4925; neighbours 1 B at 1.39 Å, 1 Li at 1.86 Å, 2 Mn at 2.07–2.21 Å
O ×2 at 0.2661 0.4348 0.5218; neighbours 1 B at 1.37 Å, 2 Mn at 2.04–2.11 Å
O ×2 at 0.7163 0.4104 0.0411; neighbours 1 B at 1.34 Å, 1 Li at 1.95 Å, 1 Mn at 2.01 Å
O ×2 at 0.9522 0.2166 0.2507; neighbours 1 B at 1.37 Å, 1 Li at 1.87 Å, 1 Mn at 1.94 Å
O ×2 at 0.3845 0.2064 0.7781; neighbours 1 B at 1.42 Å, 1 Li at 1.91 Å, 2 Mn at 1.97–2.14 Å
O ×2 at 0.6049 0.9721 0.8881; neighbours 1 B at 1.40 Å, 2 Mn at 1.94–2.07 Å
Volume 177.0 Å³ per formula unit, formation energy -3951 kJ/mol

---

### Zn3H18Sb2N9Se6
Space group P2_1 (No. 4), 76 atoms in the conventional cell
Cell: a = 7.419 Å, b = 11.712 Å, c = 12.677 Å, β = 93.66 °
Zn ×2 at 0.3516 0.7632 0.8150; neighbours 1 N at 2.09 Å, 3 Se at 2.42–2.45 Å
Zn ×2 at 0.8382 0.0420 0.6425; neighbours 1 N at 2.07 Å, 3 Se at 2.45–2.47 Å
Zn ×2 at 0.1467 0.3990 0.8395; neighbours 4 N at 2.01–2.05 Å
Sb ×2 at 0.0936 0.7791 0.5374; neighbours 3 Se at 2.55–2.57 Å
Sb ×2 at 0.8391 0.7595 0.7899; neighbours 3 Se at 2.55 Å
H ×2 at 0.6029 0.0207 0.4840; neighbours 1 N at 1.02 Å
H ×2 at 0.4924 0.0112 0.5888; neighbours 1 N at 1.02 Å
H ×2 at 0.5929 0.8982 0.5494; neighbours 1 N at 1.02 Å
H ×2 at 0.4781 0.9717 0.8152; neighbours 1 N at 1.02 Å
H ×2 at 0.2850 0.9768 0.8743; neighbours 1 N at 1.01 Å
H ×2 at 0.2807 0.9676 0.7453; neighbours 1 N at 1.02 Å
H ×2 at 0.4463 0.5009 0.9084; neighbours 1 N at 1.02 Å
H ×2 at 0.4243 0.3739 0.9666; neighbours 1 N at 1.02 Å
H ×2 at 0.3081 0.4831 0.0029; neighbours 1 N at 1.02 Å
H ×2 at 0.1191 0.1862 0.8905; neighbours 1 N at 1.02 Å
H ×2 at 0.2983 0.1962 0.8230; neighbours 1 N at 1.01 Å
H ×2 at 0.0944 0.1981 0.7612; neighbours 1 N at 1.02 Å
H ×2 at 0.0492 0.4730 0.6505; neighbours 1 N at 1.02 Å
H ×2 at 0.2403 0.4065 0.6504; neighbours 1 N at 1.02 Å
H ×2 at 0.2358 0.5392 0.6906; neighbours 1 N at 1.03 Å
H ×2 at 0.8738 0.4985 0.9166; neighbours 1 N at 1.02 Å
H ×2 at 0.8891 0.3648 0.9605; neighbours 1 N at 1.02 Å
H ×2 at 0.8044 0.3917 0.8398; neighbours 1 N at 1.02 Å
Se ×2 at 0.1128 0.9979 0.5504; neighbours 1 Zn at 2.47 Å, 1 Sb at 2.57 Å
Se ×2 at 0.3950 0.7181 0.6310; neighbours 1 Zn at 2.43 Å, 1 Sb at 2.57 Å
Se ×2 at 0.1046 0.6944 0.9130; neighbours 1 Zn at 2.42 Å, 1 Sb at 2.55 Å
Se ×2 at 0.6146 0.6913 0.9207; neighbours 1 Zn at 2.45 Å, 1 Sb at 2.55 Å
Se ×2 at 0.8450 0.9749 0.8258; neighbours 1 Zn at 2.45 Å, 1 Sb at 2.56 Å
Se ×2 at 0.7999 0.2508 0.6485; neighbours 1 Zn at 2.46 Å, 1 Sb at 2.55 Å
N ×2 at 0.6080 0.9844 0.5572; neighbours 3 H at 1.02 Å, 1 Zn at 2.07 Å
N ×2 at 0.3487 0.9414 0.8138; neighbours 3 H at 1.01 Å, 1 Zn at 2.09 Å
N ×2 at 0.3574 0.4448 0.9383; neighbours 3 H at 1.02 Å, 1 Zn at 2.01 Å
N ×2 at 0.1697 0.2248 0.8268; neighbours 3 H at 1.01 Å, 1 Zn at 2.05 Å
N ×2 at 0.1697 0.4624 0.6932; neighbours 3 H at 1.02 Å, 1 Zn at 2.02 Å
N ×2 at 0.9004 0.4164 0.8961; neighbours 3 H at 1.02 Å, 1 Zn at 2.02 Å
N ×2 at 0.6184 0.2002 0.8657
N ×2 at 0.3358 0.2325 0.5795
N ×2 at 0.6745 0.5170 0.6865
Volume 549.6 Å³ per formula unit, formation energy -8 kJ/mol

---

### Na3HS2O8
Space group P2_1/c (No. 14), 56 atoms in the conventional cell
Cell: a = 8.671 Å, b = 9.564 Å, c = 9.039 Å, β = 108.92 °
Na ×2 at 0.5000 0.0000 0.5000; neighbours 6 O at 2.21–2.50 Å
Na ×2 at 0.0000 0.0000 0.0000; neighbours 6 O at 2.28–2.56 Å
Na ×4 at 0.2344 0.9958 0.7735; neighbours 6 O at 2.35–2.44 Å
Na ×4 at 0.8889 0.1533 0.6292; neighbours 7 O at 2.28–2.85 Å
H ×4 at 0.4038 0.2694 0.3804; neighbours 1 O at 1.04 Å
S ×4 at 0.6421 0.3068 0.3568; neighbours 4 O at 1.45–1.55 Å
S ×4 at 0.1361 0.3198 0.9054; neighbours 4 O at 1.46–1.48 Å
O ×4 at 0.6520 0.1545 0.3721; neighbours 1 S at 1.46 Å, 3 Na at 2.37–2.55 Å
O ×4 at 0.7564 0.3732 0.4938; neighbours 1 S at 1.46 Å, 3 Na at 2.39–2.52 Å
O ×4 at 0.4685 0.3504 0.3515; neighbours 1 H at 1.04 Å, 1 S at 1.55 Å, 1 Na at 2.42 Å
O ×4 at 0.6610 0.3563 0.2126; neighbours 1 S at 1.45 Å, 2 Na at 2.33–2.41 Å
O ×4 at 0.1127 0.3659 0.0509; neighbours 1 S at 1.46 Å, 2 Na at 2.28–2.35 Å
O ×4 at 0.3105 0.3363 0.9204; neighbours 1 S at 1.48 Å, 1 Na at 2.21 Å
O ×4 at 0.0906 0.1718 0.8741; neighbours 1 S at 1.47 Å, 3 Na at 2.28–2.44 Å
O ×4 at 0.0366 0.4065 0.7743; neighbours 1 S at 1.47 Å, 4 Na at 2.40–2.85 Å
Volume 177.3 Å³ per formula unit, formation energy -2567 kJ/mol

---

### SrEuDyNbO6
Space group P222 (No. 16), 40 atoms in the conventional cell
Cell: a = 8.257 Å, b = 8.259 Å, c = 8.261 Å
Sr ×1 at 0.0000 0.0000 0.0000; neighbours 12 O at 2.52–3.33 Å
Sr ×1 at 0.5000 0.0000 0.5000; neighbours 12 O at 2.51–3.33 Å
Sr ×1 at 0.5000 0.5000 0.0000; neighbours 12 O at 2.51–3.33 Å
Sr ×1 at 0.0000 0.0000 0.5000; neighbours 12 O at 2.51–3.32 Å
Eu ×1 at 0.5000 0.5000 0.5000; neighbours 8 O at 2.52–2.98 Å
Eu ×1 at 0.0000 0.5000 0.0000; neighbours 8 O at 2.52–2.98 Å
Eu ×1 at 0.0000 0.5000 0.5000; neighbours 12 O at 2.91 Å
Eu ×1 at 0.5000 0.0000 0.0000; neighbours 12 O at 2.91 Å
Dy ×4 at 0.2501 0.7501 0.7500; neighbours 6 O at 2.22 Å
Nb ×4 at 0.7500 0.2500 0.2499; neighbours 6 O at 1.99 Å
O ×4 at 0.9853 0.2176 0.2877; neighbours 1 Nb at 1.99 Å, 1 Dy at 2.22 Å, 2 Sr at 2.51–2.98 Å, 1 Eu at 2.92 Å
O ×4 at 0.7182 0.2871 0.4853; neighbours 1 Nb at 1.99 Å, 1 Dy at 2.22 Å, 2 Eu at 2.52–2.92 Å, 2 Sr at 2.98–3.32 Å
O ×4 at 0.7880 0.4854 0.2187; neighbours 1 Nb at 1.99 Å, 1 Dy at 2.22 Å, 2 Eu at 2.52–2.91 Å, 1 Sr at 2.99 Å
O ×4 at 0.5147 0.2823 0.2120; neighbours 1 Nb at 1.99 Å, 1 Dy at 2.22 Å, 2 Sr at 2.51–3.33 Å, 2 Eu at 2.92–2.98 Å
O ×4 at 0.7821 0.2124 0.0147; neighbours 1 Nb at 1.99 Å, 1 Dy at 2.22 Å, 2 Sr at 2.52–3.33 Å, 2 Eu at 2.92–2.98 Å
O ×4 at 0.7117 0.0147 0.2816; neighbours 1 Nb at 1.99 Å, 1 Dy at 2.22 Å, 3 Sr at 2.51–3.33 Å, 1 Eu at 2.91 Å
Volume 140.8 Å³ per formula unit, formation energy -3267 kJ/mol

---

### ScCu2In
Space group Fm-3m (No. 225), 16 atoms in the conventional cell
Cell: a = 6.339 Å
Sc ×4 at 0.0000 0.0000 0.0000; neighbours 8 Cu at 2.74 Å, 6 In at 3.17 Å
In ×4 at 0.5000 0.0000 0.0000; neighbours 8 Cu at 2.74 Å, 6 Sc at 3.17 Å
Cu ×8 at 0.7500 0.2500 0.7500; neighbours 4 Sc at 2.74 Å, 4 In at 2.74 Å, 6 Cu at 3.17 Å
Volume 63.7 Å³ per formula unit, formation energy -150 kJ/mol
Same arrangement of atoms: LiPdAg2, TiTc2Sn, Mn2IrRh, CoRh2Ga

---

### SrI2O15
Space group P1 (No. 1), 36 atoms in the conventional cell
Cell: a = 6.546 Å, b = 9.461 Å, c = 11.259 Å, α = 77.98 °, β = 78.47 °, γ = 79.64 °
Sr ×1 at 0.2301 0.8879 0.2439; neighbours 7 O at 2.46–2.97 Å
Sr ×1 at 0.8674 0.0796 0.7305; neighbours 7 O at 2.45–3.04 Å
I ×1 at 0.3544 0.8301 0.5328; neighbours 4 O at 1.75–1.79 Å
I ×1 at 0.7382 0.1312 0.4437; neighbours 4 O at 1.75–1.79 Å
I ×1 at 0.2650 0.1950 0.9202; neighbours 4 O at 1.75–1.77 Å
I ×1 at 0.8372 0.7669 0.0520; neighbours 4 O at 1.75–1.77 Å
O ×1 at 0.7823 0.4884 0.7768; neighbours 1 O at 1.21 Å
O ×1 at 0.4137 0.5182 0.1666; neighbours 1 O at 1.21 Å
O ×1 at 0.2096 0.7334 0.4672; neighbours 1 I at 1.78 Å, 1 Sr at 2.62 Å
O ×1 at 0.9001 0.2196 0.5054; neighbours 1 I at 1.78 Å, 1 Sr at 2.59 Å
O ×1 at 0.1749 0.9245 0.6395; neighbours 1 I at 1.77 Å, 1 Sr at 2.45 Å
O ×1 at 0.9050 0.0182 0.3461; neighbours 1 I at 1.77 Å, 1 Sr at 2.46 Å
O ×1 at 0.7378 0.5751 0.3665; neighbours 1 O at 1.21 Å
O ×1 at 0.3616 0.3949 0.6064; neighbours 1 O at 1.21 Å
O ×1 at 0.5524 0.7135 0.6039; neighbours 1 I at 1.75 Å
O ×1 at 0.5595 0.2576 0.3642; neighbours 1 I at 1.75 Å
O ×1 at 0.4434 0.9549 0.3975; neighbours 1 I at 1.79 Å, 1 Sr at 2.66 Å
O ×1 at 0.6272 0.0226 0.5832; neighbours 1 I at 1.79 Å, 1 Sr at 2.69 Å
O ×1 at 0.5118 0.1141 0.8503; neighbours 1 I at 1.76 Å, 1 Sr at 2.45 Å
O ×1 at 0.5880 0.8401 0.1259; neighbours 1 I at 1.77 Å, 1 Sr at 2.47 Å
O ×1 at 0.1850 0.0777 0.0594; neighbours 1 I at 1.77 Å, 1 Sr at 2.48 Å
O ×1 at 0.9066 0.8870 0.9128; neighbours 1 I at 1.76 Å, 1 Sr at 2.47 Å
O ×1 at 0.2031 0.2596 0.2489; neighbours 1 O at 1.21 Å
O ×1 at 0.4381 0.7827 0.8834; neighbours 1 O at 1.21 Å
O ×1 at 0.0456 0.3399 0.2248; neighbours 1 O at 1.21 Å
O ×1 at 0.8356 0.5911 0.0260; neighbours 1 I at 1.75 Å
O ×1 at 0.2787 0.3697 0.9444; neighbours 1 I at 1.75 Å
O ×1 at 0.3559 0.6758 0.8919; neighbours 1 O at 1.21 Å
O ×1 at 0.0815 0.2015 0.8229; neighbours 1 I at 1.77 Å, 1 Sr at 2.46 Å
O ×1 at 0.0223 0.7652 0.1472; neighbours 1 I at 1.77 Å, 1 Sr at 2.46 Å
O ×1 at 0.3618 0.5678 0.2603; neighbours 1 O at 1.21 Å, 1 Sr at 2.97 Å
O ×1 at 0.7264 0.4050 0.7263; neighbours 1 O at 1.21 Å, 1 Sr at 3.04 Å
O ×1 at 0.8925 0.5698 0.4111; neighbours 1 O at 1.21 Å
O ×1 at 0.2101 0.3895 0.5624; neighbours 1 O at 1.21 Å
O ×1 at 0.7342 0.2827 0.0640; neighbours 1 O at 1.21 Å
O ×1 at 0.6630 0.1689 0.0916; neighbours 1 O at 1.21 Å
Volume 330.6 Å³ per formula unit, formation energy -789 kJ/mol